# Ternary selenides from Dy2Se3 and selenides of the alkaline earth metals (calculated, ±0.2 eV)

element,reaction,energy per formula unit of product (eV)
Mg,MgSe + Dy2Se3 -> MgDy2Se4,0.08
Sr,SrSe + Dy2Se3 -> SrDy2Se4,-0.20
Ba,BaSe + Dy2Se3 -> BaDy2Se4,-0.48

---

# Isostructural ESe, E = Ce, Pr, Sm, Tb, Dy, Ho, Tm and Lu, Fm-3m (No. 225) (±3 kJ/mol per atom)

compound: CeSe, PrSe, SmSe, TbSe, DySe, HoSe, TmSe, LuSe
a (Å): 5.953, 5.910, 6.102, 5.723, 5.717, 5.679, 5.731, 5.570
volume per formula unit (Å³): 52.7, 51.6, 56.8, 46.9, 46.7, 45.8, 47.1, 43.2
E–Se distance (Å): 2.98, 2.95, 3.05, 2.86, 2.86, 2.84, 2.87, 2.79
formation energy from the elements (kJ/mol): -419, -416, -436, -397, -396, -390, -390, -350